## Reactions of solids, 0 K (calculated, machine-learned potential)

3 BeBr2 + Lu2Se3 ⟶ 3 BeSe + 2 LuBr3   -0.63 ± 0.4 eV
3 BeI2 + 2 LaCl3 ⟶ 3 BeCl2 + 2 LaI3   -0.70 ± 0.12 eV
2 GaF3 + Nd2S3 ⟶ Ga2S3 + 2 NdF3   -3.92 ± 0.3 eV

---

## Mixtures of solids and their lowest-energy products at 0 K

BeBr2 + HoBr3: no products of lower energy found
5 GeSe + 3 Nd2Se3 → 2 Ge + Nd6Ge3Se14   -12 ± 20 kcal/mol

---

BeBr2 + Ag: no products of lower energy found
IrTe2 + PbTe: no products of lower energy found

---

## Reactions of solids, 0 K

2 BeBr2 + HfS2 ⟶ 2 BeS + HfBr4   0.00 ± 0.2 eV
2 K2O + ZrBr4 ⟶ 4 KBr + ZrO2   -12.96 ± 0.18 eV
3 BaS + 2 AlCl3 ⟶ 3 BaCl2 + Al2S3   -4.06 ± 0.3 eV
2 AgCl + CaI2 ⟶ 2 AgI + CaCl2   -1.38 ± 0.05 eV

---

## Crystal structures of BeCN2 (±0.6 kcal/mol)

A) I-42d, 24.2 Å³ per formula unit, relative energy 0.3 kcal/mol; a = 3.737 Å, c = 6.940 Å
   Be (0.500, 0.500, 0.500): 4 N at 1.69 Å
   C (0.500, 0.500, 0.000): 4 N at 1.49 Å
   N (0.795, 0.750, 0.625): 2 C at 1.49 Å, 2 Be at 1.69 Å
B) Pna2_1, 24.4 Å³ per formula unit, relative energy 0.0 kcal/mol; a = 4.381 Å, b = 5.268 Å, c = 4.224 Å
   Be (0.586, 0.375, 0.993): 4 N at 1.68–1.72 Å
   C (0.568, 0.875, 0.994): 4 N at 1.46–1.50 Å
   N (0.559, 0.897, 0.349): 2 C at 1.46–1.50 Å, 2 Be at 1.68 Å
   N (0.608, 0.353, 0.392): 2 C at 1.49 Å, 2 Be at 1.69–1.72 Å

---

## Isostructural CaBeT2O5, T = La, Pr, Nd, Eu and Gd, Pna2_1 (No. 33) (±0.03 eV per atom)

| compound | a (Å) | b (Å) | c (Å) | volume per formula unit (Å³) | energy of formation (eV per formula unit) |
| --- | --- | --- | --- | --- | --- |
| CaBeLa2O5 | 9.569 | 6.561 | 7.264 | 114.0 | -31.48 |
| CaBePr2O5 | 9.425 | 6.462 | 7.158 | 109.0 | -31.55 |
| CaBeNd2O5 | 9.378 | 6.430 | 7.126 | 107.4 | -31.65 |
| CaBeEu2O5 | 9.274 | 6.356 | 7.029 | 103.6 | -30.01 |
| CaBeGd2O5 | 9.235 | 6.331 | 7.007 | 102.4 | -31.91 |

---

## Relaxed crystal structures (±5 kJ/mol per atom)

Ca2BeYO5
Space group Pnma (No. 62), 36 atoms in the conventional cell
Cell: a = 9.154 Å, b = 7.130 Å, c = 6.209 Å
Ca ×8 at 0.6716 0.5253 0.5769
Y ×4 at 0.5310 0.7500 0.0809
Be ×4 at 0.8856 0.7500 0.8052
O ×4 at 0.7140 0.7500 0.8479
O ×4 at 0.7866 0.7500 0.2956
O ×8 at 0.9283 0.5573 0.6879
O ×4 at 0.9731 0.7500 0.0481
Volume 101.3 Å³ per formula unit, formation energy -2753 kJ/mol

CaBe2P2
Space group P-3m1 (No. 164), 5 atoms in the conventional cell
Cell: a = 3.729 Å, c = 6.581 Å
Ca ×1 at 0.0000 0.0000 0.0000
Be ×2 at 0.6667 0.3333 0.3767
P ×2 at 0.6667 0.3333 0.7162
Volume 79.3 Å³ per formula unit, formation energy -417 kJ/mol
Same arrangement of atoms: SrZn2Sb2, EuAl2Ge2

---

## Relaxed crystal structure (±3 kJ/mol per atom)

Be3Cd4Si3TeO12
Space group P-43n (No. 218), 46 atoms in the conventional cell
Cell: a = 8.541 Å
Be ×6 at 0.7500 0.0000 0.5000
Cd ×8 at 0.6847 0.6847 0.6847
Si ×6 at 0.2500 0.5000 0.0000
Te ×2 at 0.5000 0.5000 0.5000
O ×24 at 0.3540 0.9355 0.3536
Volume 311.6 Å³ per formula unit, formation energy -5591 kJ/mol
Same arrangement of atoms: Li4Al3Ge3IO12, Li4Be3P3IO12, Li4Be3P3ClO12, Li4Be3As3BrO12